Crystal structures (calculated, machine-learned potential, ±0.03 eV per atom)

### CaFeVP4O14
Space group P1 (No. 1), 21 atoms in the conventional cell
Cell: a = 4.969 Å, b = 6.411 Å, c = 8.544 Å, α = 90.76 °, β = 90.51 °, γ = 104.58 °
Ca ×1 at 0.7774 0.0690 0.9058; neighbours 9 O at 2.32–3.08 Å
V ×1 at 0.7815 0.2766 0.4857; neighbours 6 O at 1.93–2.06 Å
Fe ×1 at 0.1978 0.7065 0.0039; neighbours 6 O at 1.92–2.10 Å
P ×1 at 0.6517 0.5106 0.7998; neighbours 4 O at 1.49–1.63 Å
P ×1 at 0.7214 0.8882 0.2281; neighbours 4 O at 1.49–1.57 Å
P ×1 at 0.2611 0.1008 0.7136; neighbours 4 O at 1.49–1.63 Å
P ×1 at 0.3457 0.4826 0.3077; neighbours 4 O at 1.51–1.60 Å
O ×1 at 0.0164 0.1766 0.6552; neighbours 1 P at 1.50 Å, 1 V at 2.06 Å, 1 Ca at 2.48 Å
O ×1 at 0.8685 0.0708 0.3313; neighbours 1 P at 1.49 Å, 1 V at 1.98 Å
O ×1 at 0.8977 0.4804 0.8990; neighbours 1 P at 1.53 Å, 1 Fe at 2.00 Å, 1 Ca at 2.55 Å
O ×1 at 0.7014 0.5102 0.6280; neighbours 1 P at 1.49 Å, 1 V at 2.03 Å
O ×1 at 0.5026 0.3144 0.3384; neighbours 1 P at 1.51 Å, 1 V at 1.93 Å
O ×1 at 0.4751 0.0603 0.6039; neighbours 1 P at 1.49 Å, 1 V at 2.06 Å, 1 Ca at 2.97 Å
O ×1 at 0.4293 0.2844 0.8378; neighbours 2 P at 1.63 Å, 1 Ca at 2.54 Å
O ×1 at 0.5678 0.7068 0.3409; neighbours 2 P at 1.57–1.60 Å
O ×1 at 0.4997 0.9384 0.1169; neighbours 1 P at 1.55 Å, 1 Fe at 2.05 Å, 1 Ca at 2.32 Å
O ×1 at 0.5292 0.6902 0.8584; neighbours 1 P at 1.51 Å, 1 Fe at 2.10 Å, 1 Ca at 2.46 Å
O ×1 at 0.2596 0.4821 0.1361; neighbours 1 P at 1.52 Å, 1 Fe at 1.92 Å
O ×1 at 0.1083 0.4841 0.4165; neighbours 1 P at 1.51 Å, 1 V at 1.93 Å
O ×1 at 0.1507 0.9233 0.8314; neighbours 1 P at 1.53 Å, 1 Fe at 2.09 Å, 2 Ca at 2.37–3.08 Å
O ×1 at 0.9239 0.8162 0.1202; neighbours 1 P at 1.52 Å, 1 Fe at 1.95 Å, 1 Ca at 2.68 Å
Volume 263.4 Å³ per formula unit, formation energy -53.59 eV per formula unit

### CaFeVP4O14
Space group P1 (No. 1), 21 atoms in the conventional cell
Cell: a = 4.890 Å, b = 6.973 Å, c = 8.192 Å, α = 89.99 °, β = 89.73 °, γ = 73.46 °
Ca ×1 at 0.6797 0.1619 0.3923; neighbours 7 O at 2.32–2.75 Å
V ×1 at 0.7934 0.7096 0.5120; neighbours 6 O at 1.91–2.05 Å
Fe ×1 at 0.2139 0.2707 0.9978; neighbours 6 O at 1.94–2.08 Å
P ×1 at 0.6209 0.5070 0.1801; neighbours 4 O at 1.49–1.59 Å
P ×1 at 0.7719 0.1028 0.7766; neighbours 4 O at 1.50–1.65 Å
P ×1 at 0.2472 0.8902 0.2695; neighbours 4 O at 1.51–1.58 Å
P ×1 at 0.3804 0.5040 0.6997; neighbours 4 O at 1.49–1.62 Å
O ×1 at 0.9938 0.8318 0.3365; neighbours 1 P at 1.51 Å, 1 V at 2.05 Å, 1 Ca at 2.42 Å
O ×1 at 0.8408 0.9415 0.6470; neighbours 1 P at 1.51 Å, 1 V at 2.03 Å, 1 Ca at 2.58 Å
O ×1 at 0.8519 0.4705 0.0555; neighbours 1 P at 1.49 Å, 1 Fe at 1.97 Å
O ×1 at 0.7256 0.4976 0.3568; neighbours 1 P at 1.53 Å, 1 V at 2.05 Å, 1 Ca at 2.43 Å
O ×1 at 0.5524 0.6509 0.6765; neighbours 1 P at 1.51 Å, 1 V at 1.91 Å
O ×1 at 0.4539 0.9108 0.4036; neighbours 1 P at 1.53 Å, 1 V at 2.05 Å, 1 Ca at 2.32 Å
O ×1 at 0.4177 0.7263 0.1456; neighbours 2 P at 1.58–1.59 Å
O ×1 at 0.5934 0.2862 0.6571; neighbours 2 P at 1.62–1.65 Å, 1 Ca at 2.33 Å
O ×1 at 0.5793 0.0852 0.9152; neighbours 1 P at 1.50 Å, 1 Fe at 2.00 Å
O ×1 at 0.4440 0.3581 0.1774; neighbours 1 P at 1.53 Å, 1 Fe at 2.05 Å, 1 Ca at 2.33 Å
O ×1 at 0.2818 0.4938 0.8712; neighbours 1 P at 1.49 Å, 1 Fe at 1.97 Å
O ×1 at 0.1512 0.5228 0.5708; neighbours 1 P at 1.52 Å, 1 V at 1.92 Å
O ×1 at 0.1362 0.0874 0.1816; neighbours 1 P at 1.51 Å, 1 Fe at 2.08 Å, 1 Ca at 2.75 Å
O ×1 at 0.0346 0.1575 0.8270; neighbours 1 P at 1.50 Å, 1 Fe at 1.94 Å
Volume 267.8 Å³ per formula unit, formation energy -54.09 eV per formula unit

### Sr2CaPr2Fe2Ru2O12
Space group P1 (No. 1), 21 atoms in the conventional cell
Cell: a = 5.814 Å, b = 6.090 Å, c = 7.641 Å, α = 87.70 °, β = 86.67 °, γ = 83.64 °
Sr ×1 at 0.4773 0.5793 0.2456; neighbours 8 O at 2.46–3.22 Å
Sr ×1 at 0.0494 0.9342 0.7550; neighbours 9 O at 2.43–3.34 Å
Ca ×1 at 0.6239 0.6969 0.8198; neighbours 7 O at 2.17–3.01 Å
Pr ×1 at 0.0065 0.0692 0.2540; neighbours 8 O at 2.39–2.65 Å
Pr ×1 at 0.3566 0.3763 0.7009; neighbours 7 O at 2.22–2.64 Å
Fe ×1 at 0.5488 0.0840 0.0255; neighbours 5 O at 1.87–2.09 Å
Fe ×1 at 0.9129 0.4953 0.4847; neighbours 5 O at 1.91–2.37 Å
Ru ×1 at 0.5199 0.0049 0.4941; neighbours 6 O at 2.00–2.15 Å
Ru ×1 at 0.0098 0.4961 0.0091; neighbours 6 O at 1.98–2.20 Å
O ×1 at 0.4184 0.9860 0.2480; neighbours 1 Fe at 1.92 Å, 1 Ru at 2.01 Å, 1 Pr at 2.39 Å, 1 Sr at 2.46 Å
O ×1 at 0.0750 0.4638 0.2608; neighbours 1 Fe at 1.91 Å, 1 Ru at 1.98 Å, 1 Pr at 2.48 Å, 1 Sr at 2.51 Å
O ×1 at 0.5973 0.0503 0.7611; neighbours 1 Fe at 2.04 Å, 1 Ru at 2.15 Å, 1 Ca at 2.17 Å, 1 Pr at 2.34 Å, 2 Sr at 2.64–3.34 Å
O ×1 at 0.9593 0.5113 0.7360; neighbours 1 Fe at 1.96 Å, 1 Ru at 2.12 Å, 1 Ca at 2.22 Å, 1 Pr at 2.37 Å, 1 Sr at 2.70 Å
O ×1 at 0.1842 0.1779 0.5214; neighbours 1 Ru at 2.12 Å, 2 Pr at 2.22–2.49 Å, 1 Fe at 2.37 Å, 1 Sr at 2.43 Å
O ×1 at 0.2887 0.6493 0.9505; neighbours 1 Ru at 1.98 Å, 1 Ca at 2.18 Å, 2 Sr at 2.56–2.58 Å, 1 Pr at 2.57 Å
O ×1 at 0.8086 0.8202 0.0433; neighbours 1 Fe at 2.09 Å, 1 Ru at 2.20 Å, 1 Ca at 2.27 Å, 1 Pr at 2.65 Å, 2 Sr at 2.65–2.89 Å
O ×1 at 0.6862 0.2971 0.4513; neighbours 1 Fe at 1.92 Å, 1 Ru at 2.12 Å, 1 Sr at 2.54 Å, 2 Pr at 2.63 Å
O ×1 at 0.8344 0.8132 0.4636; neighbours 1 Fe at 1.94 Å, 1 Ru at 2.06 Å, 1 Pr at 2.44 Å, 2 Sr at 2.78–3.22 Å, 1 Ca at 3.01 Å
O ×1 at 0.7278 0.3151 0.0550; neighbours 1 Fe at 1.87 Å, 1 Ru at 2.08 Å, 1 Sr at 2.50 Å, 1 Pr at 2.60 Å, 1 Ca at 2.91 Å
O ×1 at 0.2132 0.1972 0.9698; neighbours 1 Fe at 2.06 Å, 1 Ru at 2.08 Å, 2 Pr at 2.43–2.56 Å, 1 Sr at 2.63 Å
O ×1 at 0.3923 0.7206 0.5671; neighbours 1 Ru at 2.00 Å, 1 Pr at 2.32 Å, 1 Ca at 2.41 Å, 2 Sr at 2.64 Å
Volume 268.3 Å³ per formula unit, formation energy -48.41 eV per formula unit

### SrCaPrFeO6
Space group F-43m (No. 216), 40 atoms in the conventional cell
Cell: a = 7.927 Å
Sr ×4 at 0.2500 0.7500 0.7500; neighbours 12 O at 2.81 Å
Ca ×4 at 0.5000 0.5000 0.5000; neighbours 6 O at 2.14 Å
Pr ×4 at 0.7500 0.7500 0.7500; neighbours 12 O at 2.81 Å
Fe ×4 at 0.0000 0.0000 0.0000; neighbours 6 O at 1.82 Å
O ×24 at 0.2297 0.5000 0.5000; neighbours 1 Fe at 1.82 Å, 1 Ca at 2.14 Å, 2 Sr at 2.81 Å, 2 Pr at 2.81 Å
Volume 124.5 Å³ per formula unit, formation energy -25.83 eV per formula unit